Crystal structure (computed, machine-learned potential, ±5 kJ/mol per atom)

### Tb2Fe3Al
Space group R-3m (No. 166), 18 atoms in the conventional cell
Cell: a = 5.240 Å, c = 12.920 Å
Tb ×6 at 0.6667 0.3333 0.7112
Al ×3 at 0.3333 0.6667 0.6667
Fe ×9 at 0.1667 0.8333 0.8333
Volume 102.4 Å³ per formula unit, formation energy -98 kJ/mol
Same arrangement of atoms: Ho2Fe3Al, Gd2Fe3Al, Mn2Cu3Ga, Li2Cu3Ge

---

Crystal structure (±0.03 eV/atom)

Ag2ZnP2O9
Space group Pnma (No. 62), 56 atoms in the conventional cell
Cell: a = 16.775 Å, b = 6.151 Å, c = 6.445 Å
Zn ×4 at 0.7910 0.7500 0.3761; neighbours 4 O at 1.95–2.15 Å
Ag ×4 at 0.8761 0.7500 0.8754; neighbours 6 O at 1.94–2.55 Å
Ag ×4 at 0.0000 0.5000 0.5000; neighbours 6 O at 2.00–2.75 Å
P ×4 at 0.9221 0.2500 0.8978; neighbours 4 O at 1.48–1.62 Å
P ×4 at 0.7066 0.7500 0.8626; neighbours 4 O at 1.51–1.64 Å
O ×8 at 0.3422 0.0431 0.1101; neighbours 1 P at 1.52 Å, 1 Zn at 2.00 Å, 1 Ag at 2.75 Å
O ×4 at 0.4828 0.2500 0.7971; neighbours 1 P at 1.62 Å, 2 Ag at 2.04 Å
O ×4 at 0.9341 0.7500 0.6001; neighbours 3 Ag at 2.00–2.02 Å
O ×4 at 0.7526 0.7500 0.6620; neighbours 1 P at 1.51 Å, 1 Zn at 1.95 Å, 1 Ag at 2.49 Å
O ×8 at 0.3636 0.4372 0.6380; neighbours 1 P at 1.53 Å, 1 Ag at 1.94 Å
O ×4 at 0.0273 0.7500 0.9146; neighbours 1 P at 1.48 Å, 1 Ag at 2.55 Å
O ×4 at 0.7249 0.2500 0.5448; neighbours 1 P at 1.64 Å, 1 Ag at 2.02 Å, 1 Zn at 2.15 Å
Volume 166.2 Å³ per formula unit, formation energy -1.376 eV/atom